Relaxed crystal structures (calculated, machine-learned potential, ±0.04 eV per atom)

### Ho2Mn2O7
Space group Fd-3m (No. 227), 88 atoms in the conventional cell, origin choice 2
Cell: a = 9.869 Å
Ho ×16 at 0.5000 0.5000 0.5000
Mn ×16 at 0.2500 0.5000 0.7500
O ×8 at 0.6250 0.6250 0.6250
O ×48 at 0.6705 0.3750 0.3750
Volume 120.1 Å³ per formula unit, formation energy −31.84 eV per formula unit

---

### K2PaF7
Space group C2/c (No. 15), 40 atoms in the conventional cell
Cell: a = 13.572 Å, b = 6.651 Å, c = 8.046 Å, β = 124.92 °
K ×8 at 0.6756 0.0069 0.7462
Pa ×4 at 0.5000 0.5211 0.7500
F ×8 at 0.6785 0.6156 0.8564
F ×8 at 0.4237 0.6346 0.4301
F ×8 at 0.6142 0.2739 0.9359
F ×4 at 0.5000 0.8492 0.7500
Volume 148.9 Å³ per formula unit, formation energy −37.23 eV per formula unit

---

### Ca6Al7O16F
Space group I-42d (No. 122), 120 atoms in the conventional cell
Cell: a = 12.010 Å, c = 11.772 Å
Ca ×8 at 0.2500 0.1372 0.3750
Ca ×8 at 0.7500 0.3896 0.3750
Ca ×8 at 0.5000 0.0000 0.4450
Al ×8 at 0.2500 0.8737 0.3750
Al ×4 at 0.5000 0.0000 0.7500
Al ×16 at 0.2719 0.0178 0.6070
O ×16 at 0.9315 0.6894 0.9382
O ×16 at 0.3995 0.0604 0.6640
O ×16 at 0.5354 0.8095 0.0274
O ×16 at 0.7839 0.8498 0.5695
F ×4 at 0.0000 0.0000 0.5000
Volume 424.5 Å³ per formula unit, formation energy −104.91 eV per formula unit